Relaxed crystal structures (computed, ±5 kJ/mol per atom)

NdNi9In2
Space group P4/mbm (No. 127), 24 atoms in the conventional cell
Cell: a = 8.223 Å, c = 4.819 Å
Nd ×2 at 0.5000 0.5000 0.0000
In ×4 at 0.6241 0.1241 0.0000
Ni ×8 at 0.1759 0.6759 0.7514
Ni ×8 at 0.7082 0.5658 0.5000
Ni ×2 at 0.0000 0.5000 0.5000
Volume 162.9 Å³ per formula unit, formation energy -297 kJ/mol

Cu6CeP3O21
Space group P-1 (No. 2), 62 atoms in the conventional cell
Cell: a = 5.694 Å, b = 12.891 Å, c = 12.909 Å, α = 118.54 °, β = 90.13 °, γ = 90.86 °
Ce ×2 at 0.7545 0.6749 0.3293
Cu ×2 at 0.9976 0.4132 0.0963
Cu ×2 at 0.0069 0.6788 0.5855
Cu ×2 at 0.0082 0.9095 0.3166
Cu ×2 at 0.5038 0.5868 0.9036
Cu ×2 at 0.4940 0.3205 0.4140
Cu ×2 at 0.4978 0.0942 0.6890
P ×2 at 0.2580 0.6627 0.1488
P ×2 at 0.2494 0.4937 0.3380
P ×2 at 0.2606 0.8485 0.5116
O ×2 at 0.2646 0.7997 0.2152
O ×2 at 0.2465 0.4203 0.1987
O ×2 at 0.2589 0.7727 0.5792
O ×2 at 0.2546 0.6260 0.0130
O ×2 at 0.2459 0.3964 0.3790
O ×2 at 0.2584 0.9788 0.6099
O ×2 at 0.0358 0.6157 0.1760
O ×2 at 0.0319 0.5658 0.3808
O ×2 at 0.0392 0.8216 0.4384
O ×2 at 0.5277 0.3889 0.8258
O ×2 at 0.5273 0.4347 0.6192
O ×2 at 0.5247 0.1806 0.5638
O ×2 at 0.2449 0.3684 0.9977
O ×2 at 0.2549 0.6211 0.6282
O ×2 at 0.2677 0.0083 0.3583
O ×2 at 0.7490 0.4548 0.1970
O ×2 at 0.7587 0.7410 0.5448
O ×2 at 0.7514 0.8026 0.2639
O ×2 at 0.6957 0.9882 0.8635
O ×2 at 0.7345 0.8637 0.8008
O ×2 at 0.6923 0.9202 0.9260
Volume 416.1 Å³ per formula unit, formation energy -3889 kJ/mol

Ca5Pb3
Space group P6_3/mcm (No. 193), 16 atoms in the conventional cell
Cell: a = 9.322 Å, c = 6.863 Å
Ca ×6 at 0.0000 0.2660 0.7500
Ca ×4 at 0.3333 0.6667 0.5000
Pb ×6 at 0.0000 0.6133 0.7500
Volume 258.2 Å³ per formula unit, formation energy -486 kJ/mol

ZnMo2Re2S8
Space group Imm2 (No. 44), 26 atoms in the conventional cell
Cell: a = 6.779 Å, b = 6.821 Å, c = 9.624 Å
Zn ×2 at 0.0000 0.0000 0.0024
Re ×4 at 0.2066 0.0000 0.3958
Mo ×4 at 0.0000 0.7947 0.6017
S ×4 at 0.5000 0.7768 0.3652
S ×4 at 0.7282 0.0000 0.1395
S ×4 at 0.0000 0.2685 0.3632
S ×4 at 0.7285 0.0000 0.6334
Volume 222.5 Å³ per formula unit, formation energy -1028 kJ/mol

Na2H8AsPO10
Space group P2_1 (No. 4), 44 atoms in the conventional cell
Cell: a = 5.078 Å, b = 10.143 Å, c = 8.274 Å, β = 90.01 °
Na ×2 at 0.6698 0.5939 0.5921
Na ×2 at 0.1732 0.4101 0.9107
As ×2 at 0.8288 0.3414 0.3077
P ×2 at 0.3416 0.6597 0.1941
H ×2 at 0.4219 0.3969 0.2391
H ×2 at 0.9527 0.6084 0.2668
H ×2 at 0.7911 0.1975 0.5135
H ×2 at 0.2994 0.7943 0.9953
H ×2 at 0.6877 0.5509 0.9518
H ×2 at 0.1912 0.4512 0.5558
H ×2 at 0.8903 0.6499 0.8852
H ×2 at 0.3893 0.3498 0.6236
O ×2 at 0.9411 0.3139 0.1235
O ×2 at 0.4512 0.6818 0.3610
O ×2 at 0.4899 0.3236 0.3069
O ×2 at 0.0312 0.6781 0.1976
O ×2 at 0.8169 0.5625 0.8663
O ×2 at 0.3218 0.4385 0.6404
O ×2 at 0.9214 0.4792 0.3967
O ×2 at 0.4143 0.5310 0.1150
O ×2 at 0.9189 0.2081 0.4226
O ×2 at 0.4292 0.7791 0.0850
Volume 213.1 Å³ per formula unit, formation energy -3401 kJ/mol

PaTaO3
Space group Pm-3m (No. 221), 5 atoms in the conventional cell
Cell: a = 4.003 Å
Pa ×1 at 0.0000 0.0000 0.0000
Ta ×1 at 0.5000 0.5000 0.5000
O ×3 at 0.5000 0.5000 0.0000
Volume 64.2 Å³ per formula unit, formation energy -1160 kJ/mol

Y5Ge3N9
Space group P2_1/c (No. 14), 68 atoms in the conventional cell
Cell: a = 7.705 Å, b = 15.751 Å, c = 9.988 Å, β = 130.23 °
Y ×4 at 0.5699 0.8575 0.0357
Y ×4 at 0.9775 0.8802 0.5186
Y ×4 at 0.0281 0.1199 0.0330
Y ×4 at 0.5614 0.6100 0.0348
Y ×4 at 0.5025 0.0002 0.2130
Ge ×4 at 0.9786 0.0258 0.7409
Ge ×4 at 0.0902 0.7593 0.3193
Ge ×4 at 0.4380 0.7470 0.7411
N ×4 at 0.9079 0.6676 0.1981
N ×4 at 0.9476 0.8589 0.2058
N ×4 at 0.2728 0.9818 0.8853
N ×4 at 0.1419 0.7475 0.0295
N ×4 at 0.6174 0.2637 0.1012
N ×4 at 0.5891 0.8537 0.2771
N ×4 at 0.4229 0.1473 0.2063
N ×4 at 0.7890 0.0097 0.5015
N ×4 at 0.2102 0.9930 0.2083
Volume 231.4 Å³ per formula unit, formation energy -1826 kJ/mol

Tl2TeSO10
Space group P2_1/c (No. 14), 56 atoms in the conventional cell
Cell: a = 11.753 Å, b = 6.821 Å, c = 9.651 Å, β = 112.04 °
Tl ×4 at 0.4523 0.4936 0.8006
Tl ×4 at 0.9292 0.1129 0.3133
Te ×2 at 0.0000 0.5000 0.5000
Te ×2 at 0.5000 0.5000 0.5000
S ×4 at 0.2416 0.9435 0.4662
O ×4 at 0.2243 0.7401 0.4113
O ×4 at 0.7648 0.4627 0.8859
O ×4 at 0.8420 0.5778 0.1423
O ×4 at 0.3717 0.0048 0.4862
O ×4 at 0.0003 0.2781 0.0341
O ×4 at 0.0541 0.4264 0.3440
O ×4 at 0.8295 0.0354 0.8595
O ×4 at 0.3648 0.4174 0.5559
O ×4 at 0.4585 0.1791 0.8365
O ×4 at 0.5647 0.3084 0.6552
Volume 179.3 Å³ per formula unit, formation energy -1008 kJ/mol